Relaxed crystal structure (calculated, from a machine-learned potential, ±0.03 eV/atom)

### MgMn6O7F5
Space group P1 (No. 1), 19 atoms in the conventional cell
Cell: a = 4.996 Å, b = 5.727 Å, c = 7.891 Å, α = 81.06 °, β = 83.36 °, γ = 84.12 °
Mg ×1 at 0.5004 0.3427 0.6725; neighbours 3 F at 1.95–2.02 Å, 3 O at 2.01–2.03 Å
Mn ×1 at 0.4820 0.5236 0.0317; neighbours 3 O at 1.84–1.95 Å, 2 F at 1.98–2.24 Å, 1 Mn at 2.78 Å
Mn ×1 at 0.5473 0.8545 0.6732; neighbours 3 O at 2.03–2.16 Å, 3 F at 2.05–2.52 Å
Mn ×1 at 0.4989 0.1430 0.2965; neighbours 3 O at 1.83–1.97 Å, 2 F at 1.97–2.22 Å, 1 Mn at 2.78 Å
Mn ×1 at 0.9987 0.3199 0.6635; neighbours 3 O at 1.84–1.87 Å, 3 F at 1.99–2.17 Å
Mn ×1 at 0.9723 0.6621 0.3333; neighbours 3 O at 1.87–2.02 Å, 3 F at 1.97–2.46 Å
Mn ×1 at 0.0063 0.0065 0.9778; neighbours 4 O at 1.87–2.19 Å, 2 F at 1.97–2.28 Å
O ×1 at 0.7959 0.4198 0.4777; neighbours 2 Mn at 1.86–1.88 Å, 1 Mg at 2.03 Å
O ×1 at 0.7798 0.0815 0.7506; neighbours 3 Mn at 1.84–2.19 Å, 1 Mg at 2.01 Å
O ×1 at 0.7001 0.2262 0.0917; neighbours 3 Mn at 1.83–2.09 Å
O ×1 at 0.7032 0.8829 0.4110; neighbours 3 Mn at 1.87–2.11 Å
O ×1 at 0.2798 0.4450 0.2395; neighbours 3 Mn at 1.84–2.02 Å
O ×1 at 0.2904 0.7848 0.9116; neighbours 3 Mn at 1.88–2.16 Å
O ×1 at 0.1983 0.2542 0.8544; neighbours 2 Mn at 1.87 Å, 1 Mg at 2.01 Å
F ×1 at 0.8023 0.7381 0.0899; neighbours 3 Mn at 1.97–2.24 Å
F ×1 at 0.6903 0.5341 0.8015; neighbours 1 Mg at 1.98 Å, 3 Mn at 1.98–2.17 Å
F ×1 at 0.3248 0.1430 0.5341; neighbours 3 Mn at 1.97–2.12 Å, 1 Mg at 2.02 Å
F ×1 at 0.2286 0.5894 0.5876; neighbours 1 Mg at 1.95 Å, 3 Mn at 1.99–2.52 Å
F ×1 at 0.1869 0.9295 0.2351; neighbours 3 Mn at 1.97–2.28 Å
Volume 220.7 Å³ per formula unit, formation energy -2.286 eV/atom

* * *

Relaxed crystal structures (±0.05 eV/atom)

### Pr2Co2SiC
Space group Immm (No. 71), 12 atoms in the conventional cell
Cell: a = 3.967 Å, b = 6.038 Å, c = 8.838 Å
Pr ×4 at 0.5000 0.5000 0.1918; neighbours 2 C at 2.61 Å, 6 Co at 2.99–3.16 Å, 4 Si at 3.37–3.46 Å, 7 Pr at 3.39–3.97 Å
Co ×4 at 0.0000 0.7948 0.0000; neighbours 1 C at 1.78 Å, 2 Si at 2.34 Å, 1 Co at 2.48 Å, 6 Pr at 2.99–3.16 Å
Si ×2 at 0.5000 0.0000 0.0000; neighbours 4 Co at 2.34 Å, 8 Pr at 3.37–3.46 Å
C ×2 at 0.0000 0.5000 0.0000; neighbours 2 Co at 1.78 Å, 4 Pr at 2.61 Å
Volume 105.8 Å³ per formula unit, formation energy -0.491 eV/atom

### Na2InHfP3O12
Space group Cc (No. 9), 76 atoms in the conventional cell
Cell: a = 15.374 Å, b = 8.837 Å, c = 8.988 Å, β = 124.33 °
Na ×4 at 0.0046 0.6031 0.7524; neighbours 8 O at 2.39–2.76 Å
Na ×4 at 0.7504 0.7473 0.4880; neighbours 6 O at 2.40–2.69 Å
Hf ×4 at 0.8961 0.7559 0.9409; neighbours 6 O at 2.01–2.13 Å
In ×4 at 0.1014 0.2443 0.0540; neighbours 6 O at 2.04–2.15 Å
P ×4 at 0.1424 0.3943 0.7352; neighbours 4 O at 1.51–1.55 Å
P ×4 at 0.0014 0.9496 0.7546; neighbours 4 O at 1.50–1.55 Å
P ×4 at 0.8565 0.3950 0.7650; neighbours 4 O at 1.51–1.55 Å
O ×4 at 0.1226 0.3644 0.8796; neighbours 1 P at 1.51 Å, 1 In at 2.07 Å, 1 Na at 2.59 Å
O ×4 at 0.0598 0.0394 0.9261; neighbours 1 P at 1.50 Å, 1 In at 2.04 Å
O ×4 at 0.9507 0.3438 0.9477; neighbours 1 P at 1.52 Å, 1 In at 2.13 Å, 1 Na at 2.42 Å
O ×4 at 0.8737 0.6457 0.1155; neighbours 1 P at 1.55 Å, 1 Hf at 2.03 Å, 1 Na at 2.76 Å
O ×4 at 0.9449 0.9463 0.0884; neighbours 1 P at 1.54 Å, 1 Hf at 2.01 Å
O ×4 at 0.0469 0.6633 0.0524; neighbours 1 P at 1.55 Å, 1 Hf at 2.10 Å, 1 Na at 2.45 Å
O ×4 at 0.7585 0.6747 0.2356; neighbours 1 P at 1.51 Å, 1 In at 2.11 Å, 1 Na at 2.43 Å
O ×4 at 0.0783 0.1584 0.2527; neighbours 1 P at 1.53 Å, 1 In at 2.15 Å, 2 Na at 2.39 Å
O ×4 at 0.1550 0.4349 0.2336; neighbours 1 P at 1.52 Å, 1 In at 2.15 Å, 2 Na at 2.44–2.52 Å
O ×4 at 0.2407 0.3140 0.7699; neighbours 1 P at 1.53 Å, 1 Hf at 2.05 Å, 1 Na at 2.69 Å
O ×4 at 0.9153 0.8507 0.7467; neighbours 1 P at 1.55 Å, 1 Hf at 2.10 Å, 2 Na at 2.45–2.57 Å
O ×4 at 0.8508 0.5698 0.7616; neighbours 1 P at 1.55 Å, 1 Hf at 2.13 Å, 2 Na at 2.43–2.57 Å
Volume 252.1 Å³ per formula unit, formation energy -2.741 eV/atom